## Crystal structures (computed, from a machine-learned potential, ±1.2 kcal/mol per atom)

LaNiSb
Space group F-43m (No. 216), 12 atoms in the conventional cell
Cell: a = 6.854 Å
La ×4 at 0.7500 0.7500 0.2500
Ni ×4 at 0.2500 0.2500 0.7500
Sb ×4 at 0.5000 0.5000 0.0000
Volume 80.5 Å³ per formula unit, formation energy -23 kcal/mol
Same arrangement of atoms: UNiSn, SmPdBi, YHgB, BaCaSi

---

La6Ni2Si3
Space group Pm (No. 6), 22 atoms in the conventional cell
Cell: a = 11.931 Å, b = 4.435 Å, c = 12.007 Å, β = 118.38 °
La ×1 at 0.0273 0.5000 0.2367
La ×1 at 0.7447 0.5000 0.7450
La ×1 at 0.2200 0.5000 0.9989
La ×1 at 0.9832 0.0000 0.7727
La ×1 at 0.2726 0.0000 0.2571
La ×1 at 0.7852 0.0000 0.0034
La ×1 at 0.4833 0.5000 0.8662
La ×1 at 0.1250 0.5000 0.6265
La ×1 at 0.3767 0.5000 0.5211
La ×1 at 0.5174 0.0000 0.1278
La ×1 at 0.8647 0.0000 0.3800
La ×1 at 0.6138 0.0000 0.4742
Si ×1 at 0.3265 0.0000 0.6704
Si ×1 at 0.6638 0.5000 0.3247
Si ×1 at 0.7272 0.5000 0.1569
Si ×1 at 0.1585 0.0000 0.4505
Si ×1 at 0.5509 0.0000 0.7177
Si ×1 at 0.2755 0.0000 0.8427
Ni ×1 at 0.9645 0.5000 0.9673
Ni ×1 at 0.0478 0.0000 0.0417
Ni ×1 at 0.8260 0.5000 0.5436
Ni ×1 at 0.4451 0.5000 0.2748
Volume 279.5 Å³ per formula unit, formation energy -128 kcal/mol